# Crystal structures (computed, machine-learned potential, ±5 kJ/mol per atom)

### CuBiO3
Space group R3m (No. 160), 15 atoms in the conventional cell
Cell: a = 5.458 Å, c = 6.855 Å
Cu ×3 at 0.3333 0.6667 0.6650
Bi ×3 at 0.3333 0.6667 0.2372
O ×9 at 0.4918 0.9836 0.4770
Volume 58.9 Å³ per formula unit, formation energy -383 kJ/mol

### CaAl2H4Si2O10
Space group P2_1 (No. 4), 38 atoms in the conventional cell
Cell: a = 5.084 Å, b = 13.745 Å, c = 5.865 Å, β = 112.03 °
Ca ×2 at 0.2400 0.7421 0.1690
Al ×2 at 0.4812 0.4899 0.4952
Al ×2 at 0.4905 0.4894 0.9985
Si ×2 at 0.5410 0.6376 0.7647
Si ×2 at 0.4468 0.3416 0.2344
H ×2 at 0.9198 0.7426 0.5143
H ×2 at 0.1952 0.3274 0.6633
H ×2 at 0.7856 0.5914 0.3413
H ×2 at 0.0564 0.4767 0.5915
O ×2 at 0.7328 0.7383 0.8214
O ×2 at 0.3609 0.6242 0.4748
O ×2 at 0.6210 0.3559 0.0581
O ×2 at 0.3830 0.8582 0.4762
O ×2 at 0.6317 0.1248 0.0576
O ×2 at 0.7175 0.5349 0.8208
O ×2 at 0.2606 0.4424 0.1711
O ×2 at 0.7301 0.5242 0.3304
O ×2 at 0.2482 0.4519 0.6698
O ×2 at 0.8362 0.7563 0.3406
Volume 189.9 Å³ per formula unit, formation energy -4685 kJ/mol

### Bi3O2F5
Space group P2/c (No. 13), 40 atoms in the conventional cell
Cell: a = 13.295 Å, b = 5.890 Å, c = 8.299 Å, β = 107.35 °
Bi ×2 at 0.5000 0.5741 0.2500
Bi ×4 at 0.3569 0.9713 0.4258
Bi ×4 at 0.2093 0.5417 0.1246
Bi ×2 at 0.0000 0.0019 0.2500
O ×4 at 0.4973 0.7933 0.0414
O ×4 at 0.3407 0.7506 0.1858
F ×4 at 0.3461 0.2188 0.2198
F ×4 at 0.2908 0.5648 0.4393
F ×4 at 0.1516 0.8606 0.2276
F ×4 at 0.1450 0.2631 0.3971
F ×4 at 0.0447 0.7766 0.4599
Volume 155.1 Å³ per formula unit, formation energy -1934 kJ/mol

### LiVSiO5
Space group P2_1/m (No. 11), 16 atoms in the conventional cell
Cell: a = 4.556 Å, b = 6.189 Å, c = 6.308 Å, β = 93.23 °
Li ×2 at 0.5000 0.0000 0.5000
V ×2 at 0.1054 0.7500 0.7568
Si ×2 at 0.0111 0.2500 0.7428
O ×2 at 0.8405 0.2500 0.9635
O ×2 at 0.7562 0.7500 0.7137
O ×4 at 0.2195 0.4627 0.7324
O ×2 at 0.7668 0.2500 0.5466
Volume 88.8 Å³ per formula unit, formation energy -2053 kJ/mol